Lowest-energy products of mixtures of solids, 0 K (computed, machine-learned potential)

RhF3 + Pd: no products of lower energy found
PbSe + Al2Se3 -> PbAl2Se4   -3 ± 5 kcal/mol
PdTe2 + 4 Cs -> Pd + 2 Cs2Te   -144 ± 6 kcal/mol
2 CrF3 + U -> Cr + CrF2 + UF4   -97 ± 4 kcal/mol